## Crystal structures (calculated, ±5 kJ/mol per atom)

YbAu3
Space group Pmmn (No. 59), 8 atoms in the conventional cell, origin choice 2
Cell: a = 4.935 Å, b = 5.918 Å, c = 5.122 Å
Yb ×2 at 0.7500 0.7500 0.6569
Au ×4 at 0.2500 0.5043 0.8378
Au ×2 at 0.7500 0.2500 0.6728
Volume 74.8 Å³ per formula unit, formation energy -210 kJ/mol

YbAu4
Space group I4/m (No. 87), 10 atoms in the conventional cell
Cell: a = 6.607 Å, c = 4.146 Å
Yb ×2 at 0.0000 0.0000 0.0000
Au ×8 at 0.6976 0.9019 0.5000
Volume 90.5 Å³ per formula unit, formation energy -219 kJ/mol
Same arrangement of atoms: LuAu4, HoAu4, LuAg4, MoNi4

AuZn
Space group Pm-3m (No. 221), 2 atoms in the conventional cell
Cell: a = 3.127 Å
Zn ×1 at 0.0000 0.0000 0.0000
Au ×1 at 0.5000 0.5000 0.5000
Volume 30.6 Å³ per formula unit, formation energy -50 kJ/mol
Same arrangement of atoms: MgGa, BePd, LaCd, SrTl